Crystal structures (calculated, from a machine-learned potential, ±6 kJ/mol per atom)

### Ba3Np
Space group Fm-3m (No. 225), 16 atoms in the conventional cell
Cell: a = 9.313 Å
Ba ×8 at 0.2500 0.2500 0.7500; neighbours 10 Ba at 4.03–4.66 Å, 4 Np at 4.03 Å
Ba ×4 at 0.0000 0.5000 0.0000; neighbours 8 Ba at 4.03 Å, 6 Np at 4.66 Å
Np ×4 at 0.0000 0.5000 0.5000; neighbours 14 Ba at 4.03–4.66 Å
Volume 201.9 Å³ per formula unit, formation energy 175 kJ/mol
Same arrangement of atoms: Na3As, V3Ru, LiRe3, FeNi3

---

### Ca4Er2Pt9Sn15
Space group Pm (No. 6), 120 atoms in the conventional cell
Cell: a = 7.291 Å, b = 4.432 Å, c = 78.480 Å, β = 90.04 °
Ca: neighbours 8 to 10 Sn at 3.11–3.66 Å, 6 to 7 Pt at 2.89–3.90 Å, 0 to 2 Ca at 3.83 Å, 0 to 2 Er at 3.83 Å
Er: neighbours 6 Pt at 2.83–3.84 Å, 8 Sn at 3.12–3.40 Å, 0 to 2 Ca at 3.83 Å, 2 to 4 Er at 3.83–4.43 Å
Sn: neighbours 3 to 4 Pt at 2.62–2.91 Å, 3 to 5 Sn at 2.99–3.45 Å, 0 to 4 Er at 3.12–3.40 Å, 1 to 5 Ca at 3.11–3.66 Å
Pt: neighbours 5 to 7 Sn at 2.62–2.91 Å, 1 to 5 Ca at 2.89–3.90 Å, 0 to 4 Er at 2.83–3.84 Å
Volume 634.0 Å³ per formula unit, formation energy -2305 kJ/mol

---

### ZnMn2Nb2O9
Space group P-6c2 (No. 188), 28 atoms in the conventional cell
Cell: a = 5.138 Å, c = 13.824 Å
Mn ×2 at 0.3333 0.6667 0.0000; neighbours 6 O at 1.90 Å
Mn ×2 at 0.6667 0.3333 0.0000; neighbours 6 O at 2.15 Å
Nb ×4 at 0.0000 0.0000 0.6452; neighbours 6 O at 1.95–2.03 Å, 1 Nb at 2.90 Å
Zn ×2 at 0.3333 0.6667 0.2500; neighbours 3 O at 1.87 Å
O ×12 at 0.6487 0.6870 0.5779; neighbours 2 Mn at 1.90–2.15 Å, 1 Nb at 1.95 Å
O ×6 at 0.0003 0.7230 0.7500; neighbours 1 Zn at 1.87 Å, 2 Nb at 2.03 Å
Volume 158.0 Å³ per formula unit, formation energy -3100 kJ/mol

---

### Na5Ti3O8
Space group R-3m (No. 166), 48 atoms in the conventional cell
Cell: a = 6.080 Å, c = 15.992 Å
Na ×9 at 0.5000 0.0000 0.5000; neighbours 6 O at 2.35–2.44 Å
Na ×3 at 0.6667 0.3333 0.3333; neighbours 6 O at 2.20 Å
Na ×3 at 0.0000 0.0000 0.5000; neighbours 6 O at 2.25 Å
Ti ×9 at 0.1667 0.8333 0.3333; neighbours 6 O at 1.99–2.07 Å
O ×6 at 0.6667 0.3333 0.5976; neighbours 3 Ti at 2.07 Å, 3 Na at 2.35 Å
O ×18 at 0.1514 0.8486 0.5997; neighbours 2 Ti at 1.99 Å, 4 Na at 2.20–2.44 Å
Volume 170.7 Å³ per formula unit, formation energy -4062 kJ/mol

---

### NaCo2P2O9
Space group Pnma (No. 62), 56 atoms in the conventional cell
Cell: a = 13.548 Å, b = 6.074 Å, c = 7.288 Å
Na ×4 at 0.2798 0.7500 0.3508; neighbours 6 O at 2.22–2.70 Å
Co ×4 at 0.3782 0.7500 0.8424; neighbours 6 O at 1.79–1.93 Å
Co ×4 at 0.5000 0.5000 0.5000; neighbours 6 O at 1.88–1.94 Å
P ×4 at 0.4389 0.2500 0.8518; neighbours 4 O at 1.48–1.59 Å
P ×4 at 0.1925 0.7500 0.8982; neighbours 4 O at 1.52–1.56 Å
O ×8 at 0.8711 0.0441 0.0871; neighbours 1 P at 1.52 Å, 1 Co at 1.88 Å, 1 Na at 2.22 Å
O ×4 at 0.9945 0.2500 0.8397; neighbours 1 P at 1.59 Å, 2 Co at 1.92 Å
O ×4 at 0.4547 0.7500 0.6418; neighbours 3 Co at 1.79–1.94 Å
O ×4 at 0.2547 0.7500 0.7181; neighbours 1 P at 1.56 Å, 1 Co at 1.90 Å, 1 Na at 2.70 Å
O ×8 at 0.8687 0.4449 0.6528; neighbours 1 P at 1.52 Å, 1 Co at 1.86 Å, 1 Na at 2.34 Å
O ×4 at 0.4880 0.7500 0.9968; neighbours 1 P at 1.48 Å, 1 Co at 1.86 Å
O ×4 at 0.2199 0.2500 0.5340; neighbours 1 P at 1.55 Å, 1 Co at 1.93 Å, 1 Na at 2.31 Å
Volume 149.9 Å³ per formula unit, formation energy -2584 kJ/mol

---

### YV5H24O26
Space group P-1 (No. 2), 224 atoms in the conventional cell
Cell: a = 9.312 Å, b = 9.818 Å, c = 23.311 Å, α = 80.42 °, β = 81.32 °, γ = 89.25 °
Y: neighbours 8 O at 2.30–2.44 Å
V: neighbours 6 O at 1.60–2.36 Å
H: neighbours 1 O at 0.96–0.99 Å
O: neighbours 0 to 6 V at 1.60–2.36 Å, 0 to 2 H at 0.96–0.99 Å, 0 to 1 Y at 2.30–2.44 Å
Volume 519.3 Å³ per formula unit, formation energy -8878 kJ/mol

---

### NaY3TaP3S3O24
Space group P1 (No. 1), 105 atoms in the conventional cell
Cell: a = 8.930 Å, b = 8.938 Å, c = 23.178 Å, α = 89.77 °, β = 89.75 °, γ = 60.07 °
Na: neighbours 5 to 6 O at 2.33–2.72 Å
Y: neighbours 6 O at 2.12–2.34 Å
Ta: neighbours 6 O at 1.87–2.09 Å
P: neighbours 4 O at 1.49–1.62 Å
S: neighbours 4 O at 1.44–1.51 Å
O: neighbours 0 to 1 S at 1.44–1.51 Å, 0 to 1 Y at 2.12–2.34 Å, 0 to 1 P at 1.49–1.62 Å, 0 to 1 Na at 2.33–2.72 Å, 0 to 1 Ta at 1.87–2.09 Å
Volume 534.5 Å³ per formula unit, formation energy -9016 kJ/mol

---

### Ca3Fe2Sb2O12
Space group P1 (No. 1), 19 atoms in the conventional cell
Cell: a = 5.409 Å, b = 5.483 Å, c = 7.479 Å, α = 89.93 °, β = 89.16 °, γ = 87.12 °
Ca ×1 at 0.5189 0.4481 0.2520; neighbours 9 O at 2.33–3.13 Å
Ca ×1 at 0.4979 0.5326 0.7502; neighbours 12 O at 2.33–3.10 Å
Ca ×1 at 0.0045 0.0523 0.7496; neighbours 10 O at 2.34–3.13 Å
Fe ×1 at 0.0067 0.5117 0.4966; neighbours 6 O at 1.81–2.16 Å
Fe ×1 at 0.4967 0.9985 0.0047; neighbours 6 O at 1.79–2.12 Å
Sb ×1 at 0.0021 0.5129 0.0077; neighbours 6 O at 1.92–2.05 Å
Sb ×1 at 0.5033 0.9940 0.4942; neighbours 6 O at 1.91–2.04 Å
O ×1 at 0.5817 0.9769 0.7595; neighbours 1 Fe at 1.89 Å, 1 Sb at 2.04 Å, 4 Ca at 2.34–3.13 Å
O ×1 at 0.9286 0.4932 0.7401; neighbours 1 Fe at 1.87 Å, 1 Sb at 2.05 Å, 4 Ca at 2.33–3.11 Å
O ×1 at 0.4207 0.0268 0.2383; neighbours 1 Fe at 1.79 Å, 1 Sb at 1.98 Å, 1 Ca at 2.40 Å
O ×1 at 0.0892 0.5191 0.2609; neighbours 1 Fe at 1.81 Å, 1 Sb at 1.96 Å, 2 Ca at 2.34–3.13 Å
O ×1 at 0.2073 0.7761 0.9447; neighbours 1 Sb at 1.92 Å, 1 Fe at 2.09 Å, 2 Ca at 2.35–2.47 Å
O ×1 at 0.2824 0.2932 0.5428; neighbours 1 Fe at 1.90 Å, 1 Sb at 2.01 Å, 3 Ca at 2.39–2.67 Å
O ×1 at 0.7867 0.2421 0.0261; neighbours 1 Sb at 1.94 Å, 1 Fe at 2.12 Å, 3 Ca at 2.45–3.01 Å
O ×1 at 0.7033 0.6853 0.4654; neighbours 1 Fe at 1.87 Å, 1 Sb at 1.97 Å, 2 Ca at 2.33–2.55 Å
O ×1 at 0.6859 0.7111 0.0382; neighbours 1 Fe at 1.85 Å, 1 Sb at 1.99 Å, 2 Ca at 2.35–2.61 Å
O ×1 at 0.7735 0.2045 0.4716; neighbours 1 Sb at 1.91 Å, 1 Fe at 2.16 Å, 3 Ca at 2.50–3.07 Å
O ×1 at 0.2922 0.2827 0.9532; neighbours 1 Fe at 1.91 Å, 1 Sb at 2.00 Å, 3 Ca at 2.35–2.74 Å
O ×1 at 0.2309 0.7894 0.5534; neighbours 1 Sb at 1.94 Å, 1 Fe at 2.04 Å, 2 Ca at 2.35–2.47 Å
Volume 221.5 Å³ per formula unit, formation energy -3792 kJ/mol

NpBr3 polymorphs (±0.6 kcal/mol)

1) Cmcm, 118.1 Å³ per formula unit, relative energy 0.8 kcal/mol; a = 4.116 Å, b = 12.610 Å, c = 9.102 Å
   Np (0.000, 0.257, 0.250): 8 Br at 2.90–3.12 Å
   Br (0.500, 0.145, 0.065): 3 Np at 3.01–3.12 Å
   Br (0.500, 0.420, 0.250): 2 Np at 2.90 Å
2) P6_3/m, 117.3 Å³ per formula unit, relative energy 0.0 kcal/mol; a = 7.836 Å, c = 4.411 Å
   Np (0.333, 0.667, 0.250): 9 Br at 3.04–3.10 Å
   Br (0.700, 0.085, 0.250): 3 Np at 3.04–3.10 Å

Crystal structure (±4 kJ/mol per atom)

### Na2NpC2O8
Space group P2_1/c (No. 14), 52 atoms in the conventional cell
Cell: a = 5.954 Å, b = 16.051 Å, c = 7.504 Å, β = 100.59 °
Na ×4; neighbours 6 O at 2.30–2.93 Å
Na ×4; neighbours 8 O at 2.30–2.92 Å
Np ×4; neighbours 7 O at 1.81–2.53 Å
C ×4; neighbours 2 O at 1.25 Å, 1 C at 1.54 Å
C ×4; neighbours 2 O at 1.24–1.26 Å, 1 C at 1.54 Å
O ×4; neighbours 1 Np at 1.81 Å, 2 Na at 2.30–2.43 Å
O ×4; neighbours 1 Np at 1.81 Å, 1 Na at 2.46 Å
O ×4; neighbours 1 C at 1.25 Å, 1 Np at 2.53 Å, 2 Na at 2.64–2.79 Å
O ×4; neighbours 1 C at 1.26 Å, 1 Na at 2.35 Å, 1 Np at 2.44 Å
O ×4; neighbours 1 C at 1.26 Å, 1 Na at 2.34 Å, 1 Np at 2.51 Å
O ×4; neighbours 1 C at 1.24 Å, 2 Na at 2.41–2.52 Å
O ×4; neighbours 2 Np at 2.11–2.20 Å, 2 Na at 2.30–2.41 Å
O ×4; neighbours 1 O at 1.19 Å, 3 Na at 2.49–2.93 Å
Volume 176.2 Å³ per formula unit, formation energy -2410 kJ/mol